# Relaxed crystal structure (computed, ±3 kJ/mol per atom)

Na3SmV2O8
Space group C2/c (No. 15), 168 atoms in the conventional cell
Cell: a = 29.238 Å, b = 5.533 Å, c = 13.961 Å, β = 91.14 °
Na ×8 at 0.8431 0.0118 0.2359; neighbours 6 O at 2.27–2.61 Å
Na ×8 at 0.7194 0.0409 0.3245; neighbours 6 O at 2.27–2.97 Å
Na ×8 at 0.9475 0.9433 0.5791; neighbours 6 O at 2.30–2.89 Å
Na ×8 at 0.6201 0.0200 0.6497; neighbours 6 O at 2.27–2.86 Å
Na ×4 at 0.0000 0.5000 0.5000; neighbours 6 O at 2.37–2.54 Å
Sm ×8 at 0.6736 0.4425 0.0162; neighbours 8 O at 2.29–3.10 Å
Sm ×4 at 0.0000 0.6005 0.2500; neighbours 8 O at 2.33–2.86 Å
V ×8 at 0.7724 0.4897 0.4003; neighbours 4 O at 1.68–1.72 Å
V ×8 at 0.6105 0.0366 0.3980; neighbours 4 O at 1.69–1.73 Å
V ×8 at 0.9428 0.0441 0.3464; neighbours 4 O at 1.70–1.74 Å
O ×8 at 0.6229 0.8704 0.4989; neighbours 1 V at 1.72 Å, 2 Na at 2.27–2.89 Å, 1 Sm at 2.29 Å
O ×8 at 0.7035 0.2821 0.6288; neighbours 1 V at 1.71 Å, 1 Sm at 2.35 Å, 3 Na at 2.53–2.86 Å
O ×8 at 0.0519 0.9238 0.2648; neighbours 1 V at 1.70 Å, 1 Na at 2.30 Å, 1 Sm at 2.35 Å
O ×8 at 0.6421 0.9271 0.3076; neighbours 1 V at 1.69 Å, 3 Na at 2.30–2.42 Å
O ×8 at 0.7205 0.9434 0.4827; neighbours 1 V at 1.68 Å, 1 Na at 2.27 Å, 2 Sm at 2.59–3.10 Å
O ×8 at 0.0233 0.1328 0.5827; neighbours 1 V at 1.70 Å, 3 Na at 2.43–2.47 Å, 1 Sm at 2.86 Å
O ×8 at 0.9468 0.4888 0.1257; neighbours 1 V at 1.72 Å, 2 Na at 2.37–2.48 Å, 1 Sm at 2.39 Å
O ×8 at 0.8861 0.0308 0.3760; neighbours 1 V at 1.72 Å, 2 Na at 2.30–2.52 Å, 1 Sm at 2.38 Å
O ×8 at 0.9591 0.3457 0.3496; neighbours 1 V at 1.74 Å, 1 Sm at 2.33 Å, 2 Na at 2.43–2.54 Å
O ×8 at 0.8769 0.1618 0.5823; neighbours 1 V at 1.73 Å, 1 Sm at 2.34 Å, 2 Na at 2.39–2.57 Å
O ×8 at 0.7999 0.7156 0.3401; neighbours 1 V at 1.72 Å, 1 Sm at 2.48 Å, 4 Na at 2.54–2.97 Å
O ×8 at 0.7854 0.0241 0.6260; neighbours 1 V at 1.72 Å, 2 Na at 2.27–2.51 Å, 1 Sm at 2.38 Å
Volume 188.2 Å³ per formula unit, formation energy −3618 kJ/mol